H2O with oxides of the lanthanides (calculated, from a machine-learned potential, ±20 kJ/mol)

| element | reaction | energy per formula unit of product (kJ/mol) | change in volume (%) |
| --- | --- | --- | --- |
| La | La2O3 + 3 H2O -> 2 LaH3O3 | -72 | -19.7 |
| Ce | Ce2O3 + 3 H2O -> 2 CeH3O3 | -58 | -20.7 |
| Pr | Pr2O3 + 3 H2O -> 2 PrH3O3 | -54 | -25.6 |
| Nd | Nd2O3 + 3 H2O -> 2 NdH3O3 | -53 | -26.2 |
| Sm | Sm2O3 + 3 H2O -> 2 SmH3O3 | -47 | -27.0 |
| Eu | Eu2O3 + 3 H2O -> 2 EuH3O3 | -40 | -27.3 |
| Gd | Gd2O3 + 3 H2O -> 2 GdH3O3 | -44 | -28.0 |
| Tb | Tb2O3 + 3 H2O -> 2 TbH3O3 | -38 | -28.3 |
| Dy | Dy2O3 + 3 H2O -> 2 DyH3O3 | -35 | -28.4 |
| Ho | Ho2O3 + 3 H2O -> 2 HoH3O3 | -34 | -28.9 |
| Er | Er2O3 + 3 H2O -> 2 ErH3O3 | -32 | -29.3 |
| Tm | Tm2O3 + 3 H2O -> 2 TmH3O3 | -26 | -29.6 |
| Yb | Yb2O3 + 3 H2O -> 2 YbH3O3 | -19 | -29.9 |
| Lu | Lu2O3 + 3 H2O -> 2 LuH3O3 | -17 | -16.2 |

* * *

TiO2 with oxides of group 3 (±0.18 eV)

element,reaction,reaction energy per formula unit formed (eV),change in volume (%)
Sc,Sc2O3 + 2 TiO2 = Sc2Ti2O7,0.22,-3.6
Y,Y2O3 + 2 TiO2 = Y2Ti2O7,-0.92,-5.5
La,La2O3 + 2 TiO2 = La2Ti2O7,-1.83,-2.6

* * *

Crystal structures (±3 kJ/mol per atom)

Na6Sn8Si7S5O48
Space group P1 (No. 1), 222 atoms in the conventional cell
Cell: a = 8.664 Å, b = 15.024 Å, c = 22.464 Å, α = 90.40 °, β = 90.06 °, γ = 90.08 °
Na: neighbours 5 to 9 O at 2.22–3.03 Å
Si: neighbours 4 O at 1.58–1.66 Å
Sn: neighbours 6 O at 1.90–2.45 Å
S: neighbours 4 O at 1.44–1.49 Å
O: neighbours 0 to 1 Si at 1.58–1.66 Å, 1 Sn at 1.90–2.45 Å, 0 to 2 Na at 2.22–3.03 Å, 0 to 1 S at 1.44–1.49 Å
Volume 974.7 Å³ per formula unit, formation energy -15558 kJ/mol

---

CsLaP4O12
Space group P2_1 (No. 4), 36 atoms in the conventional cell
Cell: a = 7.216 Å, b = 9.275 Å, c = 8.817 Å, β = 99.19 °
Cs ×2 at 0.6756 0.4339 0.1778
La ×2 at 0.7972 0.5980 0.6968
P ×2 at 0.3538 0.4729 0.4544
P ×2 at 0.3046 0.5252 0.7715
P ×2 at 0.9384 0.2041 0.6290
P ×2 at 0.0833 0.3249 0.9295
O ×2 at 0.9239 0.6505 0.4653
O ×2 at 0.9577 0.6999 0.1957
O ×2 at 0.5045 0.5676 0.8160
O ×2 at 0.2726 0.4435 0.6096
O ×2 at 0.5367 0.5482 0.4881
O ×2 at 0.3450 0.3362 0.3676
O ×2 at 0.1548 0.8453 0.4054
O ×2 at 0.1433 0.2548 0.0787
O ×2 at 0.7917 0.0792 0.6433
O ×2 at 0.8444 0.1359 0.2321
O ×2 at 0.0741 0.9297 0.0888
O ×2 at 0.7301 0.8967 0.1164
Volume 291.3 Å³ per formula unit, formation energy -4844 kJ/mol

---

BaSrCu3PbYO7
Space group Cm (No. 8), 28 atoms in the conventional cell
Cell: a = 27.748 Å, b = 3.808 Å, c = 3.827 Å, β = 97.23 °
Ba ×2 at 0.1881 0.5000 0.6733
Sr ×2 at 0.4320 0.0000 0.4345
Y ×2 at 0.0566 0.5000 0.5545
Cu ×2 at 0.4964 0.5000 0.9990
Cu ×2 at 0.3500 0.5000 0.8256
Cu ×2 at 0.1150 0.0000 0.1076
Pb ×2 at 0.2874 0.0000 0.2928
O ×2 at 0.2094 0.0000 0.1908
O ×2 at 0.4146 0.5000 0.9463
O ×2 at 0.0041 0.5000 0.0062
O ×2 at 0.0039 0.0000 0.5063
O ×2 at 0.1081 0.0000 0.6013
O ×2 at 0.1079 0.5000 0.1015
O ×2 at 0.2840 0.5000 0.6754
Volume 200.6 Å³ per formula unit, formation energy -2787 kJ/mol

* * *

Volume per formula unit in Å³ of A2X2O7, Fd-3m (±2%)

A \ X  Ti     V      Mn
Sm     131.7         125.4
Eu     130.9         124.4
Dy     127.5  124.2  121.1
Tm     125.0  121.6  118.4

* * *

Crystal structures (±0.7 kcal/mol per atom)

BaZrP2O8
Space group P-3m1 (No. 164), 12 atoms in the conventional cell
Cell: a = 5.248 Å, c = 7.473 Å
Ba ×1 at 0.0000 0.0000 0.0000; neighbours 12 O at 2.91–3.06 Å
Zr ×1 at 0.0000 0.0000 0.5000; neighbours 6 O at 2.05 Å
P ×2 at 0.3333 0.6667 0.7473; neighbours 4 O at 1.50–1.54 Å
O ×6 at 0.8247 0.6494 0.3265; neighbours 1 P at 1.54 Å, 1 Zr at 2.05 Å, 1 Ba at 2.91 Å
O ×2 at 0.6667 0.3333 0.0521; neighbours 1 P at 1.50 Å, 3 Ba at 3.06 Å
Volume 178.3 Å³ per formula unit, formation energy -880 kcal/mol
Same arrangement of atoms: CsLuMo2O8, CsScW2O8, CsErMo2O8

---

Mn2OF3
Space group P1 (No. 1), 30 atoms in the conventional cell
Cell: a = 4.783 Å, b = 5.746 Å, c = 13.223 Å, α = 102.36 °, β = 91.91 °, γ = 91.44 °
Mn ×1 at 0.5085 0.5060 0.9986; neighbours 2 O at 1.88–1.92 Å, 4 F at 1.99–2.11 Å
Mn ×1 at 0.4748 0.8729 0.6006; neighbours 2 O at 1.89 Å, 4 F at 2.01–2.08 Å
Mn ×1 at 0.4853 0.0903 0.3969; neighbours 4 F at 2.08–2.12 Å, 2 O at 2.19–2.35 Å
Mn ×1 at 0.4981 0.6935 0.8003; neighbours 2 O at 1.90 Å, 4 F at 2.03–2.05 Å
Mn ×1 at 0.5406 0.3384 0.2047; neighbours 2 O at 1.84–1.86 Å, 4 F at 1.99–2.15 Å
Mn ×1 at 0.9899 0.1919 0.7993; neighbours 4 F at 2.08–2.11 Å, 2 O at 2.20–2.25 Å
Mn ×1 at 0.9793 0.3770 0.5961; neighbours 6 F at 2.01–2.10 Å
Mn ×1 at 0.9940 0.8001 0.1966; neighbours 1 O at 2.02 Å, 5 F at 2.06–2.18 Å
Mn ×1 at 0.0028 0.6074 0.4015; neighbours 2 O at 1.88 Å, 4 F at 2.03–2.07 Å
Mn ×1 at 0.0194 0.0090 0.0026; neighbours 6 F at 2.03–2.12 Å
O ×1 at 0.6641 0.9192 0.7327; neighbours 3 Mn at 1.90–2.20 Å
O ×1 at 0.6943 0.5525 0.1323; neighbours 3 Mn at 1.86–2.02 Å
O ×1 at 0.7240 0.3864 0.3321; neighbours 3 Mn at 1.84–2.35 Å
O ×1 at 0.3287 0.4647 0.8670; neighbours 3 Mn at 1.88–2.25 Å
O ×1 at 0.2822 0.8270 0.4703; neighbours 3 Mn at 1.88–2.19 Å
F ×1 at 0.8003 0.0589 0.1357; neighbours 3 Mn at 2.05–2.12 Å
F ×1 at 0.7855 0.4538 0.7396; neighbours 3 Mn at 2.03–2.10 Å
F ×1 at 0.8237 0.8744 0.3452; neighbours 3 Mn at 2.04–2.11 Å
F ×1 at 0.7949 0.2661 0.9428; neighbours 3 Mn at 2.01–2.12 Å
F ×1 at 0.7786 0.6411 0.5351; neighbours 3 Mn at 2.07–2.10 Å
F ×1 at 0.7171 0.7635 0.9381; neighbours 3 Mn at 2.03–2.08 Å
F ×1 at 0.6684 0.1343 0.5466; neighbours 3 Mn at 2.01–2.10 Å
F ×1 at 0.2837 0.6198 0.6602; neighbours 3 Mn at 2.01–2.04 Å
F ×1 at 0.3136 0.2573 0.0721; neighbours 3 Mn at 1.99–2.11 Å
F ×1 at 0.3194 0.0773 0.2483; neighbours 3 Mn at 2.01–2.18 Å
F ×1 at 0.1818 0.3399 0.4564; neighbours 3 Mn at 2.03–2.12 Å
F ×1 at 0.1898 0.1237 0.6595; neighbours 3 Mn at 2.06–2.09 Å
F ×1 at 0.2148 0.9405 0.8616; neighbours 3 Mn at 2.05–2.11 Å
F ×1 at 0.2259 0.7405 0.0584; neighbours 3 Mn at 1.99–2.14 Å
F ×1 at 0.2164 0.5725 0.2686; neighbours 3 Mn at 2.04–2.15 Å
Volume 70.9 Å³ per formula unit, formation energy -361 kcal/mol

---

Li2Cr3SnO8
Space group P1 (No. 1), 28 atoms in the conventional cell
Cell: a = 5.789 Å, b = 5.807 Å, c = 9.551 Å, α = 90.37 °, β = 90.30 °, γ = 119.59 °
Li ×1 at 0.6773 0.3435 0.8953; neighbours 4 O at 1.91–2.02 Å
Li ×1 at 0.9935 0.9971 0.9933; neighbours 4 O at 1.79–1.91 Å
Li ×1 at 0.9869 0.9960 0.4932; neighbours 4 O at 1.79–1.91 Å
Li ×1 at 0.3447 0.6705 0.3952; neighbours 4 O at 1.90–2.02 Å
Cr ×1 at 0.3384 0.1663 0.2135; neighbours 6 O at 1.95–1.99 Å
Cr ×1 at 0.8349 0.1792 0.2196; neighbours 6 O at 1.87–2.03 Å
Cr ×1 at 0.8296 0.6574 0.2131; neighbours 6 O at 1.95–2.02 Å
Cr ×1 at 0.1696 0.3389 0.7141; neighbours 6 O at 1.95–2.00 Å
Cr ×1 at 0.1694 0.8293 0.7121; neighbours 6 O at 1.95–2.02 Å
Cr ×1 at 0.6537 0.8369 0.7199; neighbours 6 O at 1.85–2.03 Å
Sn ×1 at 0.6578 0.3321 0.4935; neighbours 6 O at 2.01–2.17 Å
Sn ×1 at 0.3303 0.6629 0.9936; neighbours 6 O at 2.01–2.17 Å
O ×1 at 0.3124 0.1544 0.5977; neighbours 1 Li at 1.91 Å, 2 Cr at 1.98 Å, 1 Sn at 2.01 Å
O ×1 at 0.5228 0.0341 0.3374; neighbours 1 Li at 1.92 Å, 2 Cr at 1.94–1.98 Å, 1 Sn at 2.11 Å
O ×1 at 0.6705 0.3179 0.1061; neighbours 3 Cr at 1.87–1.99 Å, 1 Li at 2.02 Å
O ×1 at 0.9949 0.0034 0.3061; neighbours 1 Li at 1.79 Å, 3 Cr at 1.88–1.95 Å
O ×1 at 0.9899 0.9955 0.8062; neighbours 1 Li at 1.79 Å, 3 Cr at 1.88–1.95 Å
O ×1 at 0.8327 0.1604 0.6023; neighbours 1 Li at 1.91 Å, 2 Cr at 2.00 Å, 1 Sn at 2.02 Å
O ×1 at 0.5199 0.4827 0.3367; neighbours 1 Li at 1.90 Å, 2 Cr at 1.97 Å, 1 Sn at 2.08 Å
O ×1 at 0.9707 0.4743 0.3385; neighbours 2 Cr at 1.87–2.02 Å, 1 Li at 1.95 Å, 1 Sn at 2.17 Å
O ×1 at 0.1576 0.3192 0.1006; neighbours 1 Li at 1.91 Å, 2 Cr at 1.99 Å, 1 Sn at 2.02 Å
O ×1 at 0.8341 0.6807 0.6012; neighbours 1 Li at 1.91 Å, 2 Cr at 1.99–2.03 Å, 1 Sn at 2.03 Å
O ×1 at 0.0384 0.5226 0.8370; neighbours 1 Li at 1.91 Å, 2 Cr at 1.97 Å, 1 Sn at 2.09 Å
O ×1 at 0.4892 0.5233 0.8385; neighbours 1 Li at 1.92 Å, 2 Cr at 1.96–2.00 Å, 1 Sn at 2.11 Å
O ×1 at 0.3502 0.6694 0.6063; neighbours 3 Cr at 1.87–1.98 Å, 1 Li at 2.02 Å
O ×1 at 0.1565 0.8375 0.0983; neighbours 1 Li at 1.90 Å, 2 Cr at 1.99 Å, 1 Sn at 2.01 Å
O ×1 at 0.4953 0.9720 0.8373; neighbours 2 Cr at 1.85–2.02 Å, 1 Li at 1.95 Å, 1 Sn at 2.17 Å
O ×1 at 0.6788 0.8425 0.1024; neighbours 1 Li at 1.90 Å, 2 Cr at 1.99–2.03 Å, 1 Sn at 2.03 Å
Volume 139.6 Å³ per formula unit, formation energy -723 kcal/mol

* * *

MnO2 with oxides of the lanthanides (±4 kcal/mol)

element	reaction	reaction energy per formula unit formed (kcal/mol)	change in volume (%)
Sm	Sm2O3 + 2 MnO2 ⟶ Sm2Mn2O7	-27	-7.3
Eu	Eu2O3 + 2 MnO2 ⟶ Eu2Mn2O7	-23	-7.1
Tb	Tb2O3 + 2 MnO2 ⟶ Tb2Mn2O7	-31	-6.7
Dy	Dy2O3 + 2 MnO2 ⟶ Dy2Mn2O7	-31	-6.5
Ho	Ho2O3 + 2 MnO2 ⟶ Ho2Mn2O7	-30	-6.4
Er	Er2O3 + 2 MnO2 ⟶ Er2Mn2O7	-30	-6.4
Tm	Tm2O3 + 2 MnO2 ⟶ Tm2Mn2O7	-29	-6.3
Lu	Lu2O3 + 2 MnO2 ⟶ Lu2Mn2O7	-24	-5.9